# Relaxed crystal structures (computed, ±6 kJ/mol per atom)

Zn2FeS3
Space group P3m1 (No. 156), 6 atoms in the conventional cell
Cell: a = 3.821 Å, c = 9.404 Å
Zn ×1 at 0.3333 0.6667 0.3347
Zn ×1 at 0.0000 0.0000 0.6657
Fe ×1 at 0.6667 0.3333 0.0004
S ×1 at 0.6667 0.3333 0.2511
S ×1 at 0.3333 0.6667 0.5835
S ×1 at 0.0000 0.0000 0.9146
Volume 118.9 Å³ per formula unit, formation energy -489 kJ/mol
Same arrangement of atoms: Zn2CoS3, MnHg2Te3, Hg2MnS3

---

Al2Si2O11
Space group P1 (No. 1), 15 atoms in the conventional cell
Cell: a = 5.633 Å, b = 6.347 Å, c = 6.502 Å, α = 90.89 °, β = 114.43 °, γ = 104.05 °
Al ×1 at 0.7205 0.1051 0.4290
Al ×1 at 0.2248 0.2029 0.5382
Si ×1 at 0.1545 0.6913 0.5334
Si ×1 at 0.6061 0.6097 0.4788
O ×1 at 0.5840 0.8296 0.3778
O ×1 at 0.0013 0.6452 0.2517
O ×1 at 0.8662 0.9386 0.9289
O ×1 at 0.9195 0.6046 0.6250
O ×1 at 0.3943 0.5474 0.6095
O ×1 at 0.0221 0.1946 0.7058
O ×1 at 0.4622 0.2297 0.4070
O ×1 at 0.0751 0.0453 0.9310
O ×1 at 0.4604 0.4069 0.2644
O ×1 at 0.9317 0.2213 0.3119
O ×1 at 0.2931 0.9468 0.6075
Volume 203.5 Å³ per formula unit, formation energy -2764 kJ/mol

---

NaLiMg6O7
Space group P4mm (No. 99), 15 atoms in the conventional cell
Cell: a = 4.228 Å, c = 8.584 Å
Na ×1 at 0.5000 0.5000 0.9912
Li ×1 at 0.0000 0.0000 0.0144
Mg ×1 at 0.0000 0.0000 0.4951
Mg ×1 at 0.5000 0.5000 0.5202
Mg ×2 at 0.0000 0.5000 0.2342
Mg ×2 at 0.0000 0.5000 0.7809
O ×1 at 0.0000 0.0000 0.2541
O ×1 at 0.0000 0.0000 0.7354
O ×1 at 0.5000 0.5000 0.7405
O ×2 at 0.0000 0.5000 0.0156
O ×2 at 0.0000 0.5000 0.4689
Volume 153.4 Å³ per formula unit, formation energy -3624 kJ/mol

---

ThRu2B2
Space group Fddd (No. 70), 40 atoms in the conventional cell, origin choice 2
Cell: a = 6.463 Å, b = 9.078 Å, c = 10.007 Å
Th ×8 at 0.3750 0.3750 0.3750
B ×16 at 0.8750 0.6918 0.8750
Ru ×16 at 0.3750 0.8750 0.5111
Volume 73.4 Å³ per formula unit, formation energy -257 kJ/mol